# Relaxed crystal structures (computed, ±0.7 kcal/mol per atom)

V4O3F9
Space group P1 (No. 1), 32 atoms in the conventional cell
Cell: a = 5.090 Å, b = 5.289 Å, c = 16.913 Å, α = 88.76 °, β = 81.55 °, γ = 61.35 °
V ×1 at 0.7592 0.6450 0.8838; neighbours 2 O at 1.63–2.14 Å, 4 F at 1.89–1.95 Å
V ×1 at 0.7398 0.1204 0.3751; neighbours 4 F at 1.90–1.95 Å, 2 O at 1.95–1.98 Å
V ×1 at 0.5188 0.2749 0.7515; neighbours 1 O at 1.61 Å, 5 F at 1.91–2.05 Å
V ×1 at 0.5076 0.7642 0.2512; neighbours 1 O at 1.64 Å, 5 F at 1.93–2.00 Å
V ×1 at 0.2614 0.9013 0.6202; neighbours 1 O at 1.63 Å, 5 F at 1.90–2.03 Å
V ×1 at 0.2466 0.3690 0.1180; neighbours 1 O at 1.63 Å, 5 F at 1.93–1.99 Å
V ×1 at 0.0036 0.0070 0.0010; neighbours 4 F at 1.90 Å, 2 O at 1.99 Å
V ×1 at 0.0253 0.4844 0.4938; neighbours 2 O at 1.63–1.97 Å, 4 F at 1.91–2.00 Å
O ×1 at 0.3039 0.3416 0.4193; neighbours 2 V at 1.63–1.98 Å
O ×1 at 0.8267 0.7830 0.9582; neighbours 2 V at 1.63–2.00 Å
O ×1 at 0.1849 0.2278 0.0427; neighbours 2 V at 1.63–1.99 Å
O ×1 at 0.6540 0.4522 0.7917; neighbours 2 V at 1.61–2.14 Å
O ×1 at 0.6478 0.9442 0.2905; neighbours 2 V at 1.64–1.95 Å
O ×1 at 0.2223 0.1698 0.5647; neighbours 2 V at 1.63–1.97 Å
F ×1 at 0.3202 0.8437 0.9119; neighbours 2 V at 1.90–1.94 Å
F ×1 at 0.7644 0.3156 0.9397; neighbours 2 V at 1.90–1.95 Å
F ×1 at 0.7550 0.8179 0.4409; neighbours 2 V at 1.91–1.94 Å
F ×1 at 0.7319 0.9241 0.8090; neighbours 2 V at 1.89–1.97 Å
F ×1 at 0.3394 0.0339 0.7127; neighbours 2 V at 1.90–2.05 Å
F ×1 at 0.3271 0.5433 0.2087; neighbours 2 V at 1.99 Å
F ×1 at 0.1665 0.3962 0.8359; neighbours 2 V at 1.90–1.96 Å
F ×1 at 0.1717 0.8846 0.3377; neighbours 2 V at 1.93 Å
F ×1 at 0.1739 0.7105 0.5382; neighbours 2 V at 1.91–1.95 Å
F ×1 at 0.2836 0.5641 0.6838; neighbours 2 V at 1.91–2.03 Å
F ×1 at 0.7281 0.4165 0.3074; neighbours 2 V at 1.90–1.95 Å
F ×1 at 0.8328 0.0804 0.6625; neighbours 2 V at 1.91–1.94 Å
F ×1 at 0.8103 0.2924 0.4621; neighbours 2 V at 1.91–1.94 Å
F ×1 at 0.8197 0.6044 0.1587; neighbours 2 V at 1.93 Å
F ×1 at 0.6873 0.6500 0.5864; neighbours 2 V at 1.92–2.00 Å
F ×1 at 0.2588 0.0747 0.1894; neighbours 2 V at 1.93 Å
F ×1 at 0.2408 0.6974 0.0626; neighbours 2 V at 1.90–1.95 Å
F ×1 at 0.6865 0.1655 0.0907; neighbours 2 V at 1.91–1.95 Å
Volume 197.3 Å³ per formula unit, formation energy -1082 kcal/mol

---

VOF2
Space group P1 (No. 1), 24 atoms in the conventional cell
Cell: a = 5.077 Å, b = 5.114 Å, c = 13.116 Å, α = 90.04 °, β = 90.34 °, γ = 119.69 °
V ×1 at 0.9766 0.9997 0.5056; neighbours 2 O at 1.63–1.98 Å, 4 F at 1.91–2.01 Å
V ×1 at 0.9765 0.0045 0.9965; neighbours 2 O at 1.63–2.11 Å, 4 F at 1.86–1.98 Å
V ×1 at 0.3485 0.7192 0.1682; neighbours 2 O at 1.63 Å, 4 F at 1.91–2.10 Å
V ×1 at 0.6596 0.3653 0.3402; neighbours 2 O at 1.63–2.15 Å, 4 F at 1.89–1.95 Å
V ×1 at 0.3629 0.6704 0.6721; neighbours 2 O at 1.63–1.97 Å, 4 F at 1.93–1.99 Å
V ×1 at 0.6701 0.3358 0.8345; neighbours 4 F at 1.89–1.92 Å, 2 O at 2.00 Å
O ×1 at 0.2612 0.9059 0.0865; neighbours 2 V at 1.63–2.11 Å
O ×1 at 0.5723 0.6020 0.7497; neighbours 2 V at 1.63–2.00 Å
O ×1 at 0.7425 0.6542 0.4130; neighbours 2 V at 1.63–1.98 Å
O ×1 at 0.5621 0.9744 0.2513; neighbours 2 V at 1.63–2.15 Å
O ×1 at 0.6913 0.9320 0.5792; neighbours 2 V at 1.63–1.97 Å
O ×1 at 0.7618 0.0645 0.9182; neighbours 2 V at 1.63–2.00 Å
F ×1 at 0.3896 0.3945 0.2476; neighbours 2 V at 1.89–2.06 Å
F ×1 at 0.9793 0.5717 0.2427; neighbours 2 V at 1.91 Å
F ×1 at 0.0932 0.7504 0.5821; neighbours 2 V at 1.93–1.99 Å
F ×1 at 0.3490 0.2663 0.9230; neighbours 2 V at 1.89–1.95 Å
F ×1 at 0.3256 0.0672 0.4171; neighbours 2 V at 1.92–2.01 Å
F ×1 at 0.9862 0.4011 0.7425; neighbours 2 V at 1.91–1.96 Å
F ×1 at 0.0726 0.3173 0.0887; neighbours 2 V at 1.86–2.10 Å
F ×1 at 0.3929 0.0094 0.7489; neighbours 2 V at 1.92–1.94 Å
F ×1 at 0.2815 0.3497 0.5778; neighbours 2 V at 1.93 Å
F ×1 at 0.9463 0.6615 0.9175; neighbours 2 V at 1.90–1.98 Å
F ×1 at 0.6655 0.7243 0.0866; neighbours 2 V at 1.93 Å
F ×1 at 0.9329 0.2588 0.4107; neighbours 2 V at 1.91–1.95 Å
Volume 49.3 Å³ per formula unit, formation energy -262 kcal/mol

---

V3O4F2
Space group P2_1 (No. 4), 18 atoms in the conventional cell
Cell: a = 5.494 Å, b = 4.562 Å, c = 7.542 Å, β = 93.29 °
V ×2 at 0.2346 0.0133 0.9936; neighbours 4 O at 1.88–2.04 Å, 2 F at 2.02–2.06 Å, 1 V at 2.87 Å
V ×2 at 0.5850 0.9783 0.3485; neighbours 4 O at 1.88–2.00 Å, 2 F at 2.07–2.10 Å
V ×2 at 0.1062 0.5230 0.3100; neighbours 4 O at 1.73–1.96 Å, 2 F at 2.04–2.15 Å, 1 V at 2.87 Å
O ×2 at 0.2875 0.7959 0.2287; neighbours 3 V at 1.73–2.04 Å
O ×2 at 0.6210 0.8055 0.5748; neighbours 3 V at 1.88–1.98 Å
O ×2 at 0.9468 0.8018 0.8934; neighbours 3 V at 1.84–1.97 Å
O ×2 at 0.7909 0.6904 0.2355; neighbours 3 V at 1.90–1.96 Å
F ×2 at 0.1075 0.7032 0.5578; neighbours 3 V at 2.04–2.15 Å
F ×2 at 0.4432 0.6887 0.8997; neighbours 3 V at 2.02–2.10 Å
Volume 94.4 Å³ per formula unit, formation energy -564 kcal/mol

---

V4OF11
Space group P1 (No. 1), 32 atoms in the conventional cell
Cell: a = 5.064 Å, b = 5.322 Å, c = 16.876 Å, α = 88.44 °, β = 81.43 °, γ = 61.85 °
V ×1 at 0.2488 0.3731 0.1236; neighbours 5 F at 1.91–1.94 Å, 1 O at 1.99 Å
V ×1 at 0.2482 0.8744 0.6244; neighbours 6 F at 1.90–1.95 Å
V ×1 at 0.5014 0.7522 0.2508; neighbours 5 F at 1.90–1.94 Å, 1 O at 1.99 Å
V ×1 at 0.5001 0.2508 0.7500; neighbours 6 F at 1.90–1.96 Å
V ×1 at 0.7346 0.1080 0.3742; neighbours 1 O at 1.62 Å, 5 F at 1.91–2.04 Å
V ×1 at 0.7522 0.6271 0.8760; neighbours 6 F at 1.90–1.96 Å
V ×1 at 0.0061 0.0108 0.0081; neighbours 1 O at 1.63 Å, 5 F at 1.91–2.03 Å
V ×1 at 0.9965 0.4978 0.4991; neighbours 6 F at 1.90–1.96 Å
O ×1 at 0.0695 0.1491 0.0832; neighbours 2 V at 1.63–1.99 Å
O ×1 at 0.5923 0.9259 0.3387; neighbours 2 V at 1.62–1.99 Å
F ×1 at 0.0096 0.6810 0.0620; neighbours 2 V at 1.91–1.95 Å
F ×1 at 0.0039 0.1945 0.5626; neighbours 2 V at 1.90–1.95 Å
F ×1 at 0.4847 0.0648 0.1867; neighbours 2 V at 1.92 Å
F ×1 at 0.0778 0.9749 0.2865; neighbours 2 V at 1.90–1.96 Å
F ×1 at 0.0642 0.6607 0.5898; neighbours 2 V at 1.92 Å
F ×1 at 0.0631 0.4753 0.7852; neighbours 2 V at 1.90–1.96 Å
F ×1 at 0.5672 0.2084 0.0342; neighbours 2 V at 1.91–1.94 Å
F ×1 at 0.4303 0.5921 0.1591; neighbours 2 V at 1.94 Å
F ×1 at 0.4298 0.0896 0.6597; neighbours 2 V at 1.92 Å
F ×1 at 0.4370 0.2842 0.4669; neighbours 2 V at 1.91–1.96 Å
F ×1 at 0.5182 0.4458 0.3148; neighbours 2 V at 1.91–1.95 Å
F ×1 at 0.4925 0.5553 0.6864; neighbours 2 V at 1.91–1.95 Å
F ×1 at 0.5584 0.7226 0.5335; neighbours 2 V at 1.90–1.96 Å
F ×1 at 0.5697 0.4153 0.8388; neighbours 2 V at 1.91 Å
F ×1 at 0.4288 0.7696 0.9652; neighbours 2 V at 1.92–1.94 Å
F ×1 at 0.9309 0.3346 0.4098; neighbours 2 V at 1.90–2.04 Å
F ×1 at 0.9302 0.5369 0.2141; neighbours 2 V at 1.92 Å
F ×1 at 0.9379 0.0291 0.7151; neighbours 2 V at 1.90–1.96 Å
F ×1 at 0.5097 0.9465 0.8128; neighbours 2 V at 1.90–1.96 Å
F ×1 at 0.9930 0.2968 0.9354; neighbours 2 V at 1.91–1.96 Å
F ×1 at 0.9901 0.8128 0.4388; neighbours 2 V at 1.93 Å
F ×1 at 0.9232 0.8398 0.9147; neighbours 2 V at 1.90–2.03 Å
Volume 198.0 Å³ per formula unit, formation energy -1140 kcal/mol

---

V2OF5
Space group P1 (No. 1), 8 atoms in the conventional cell
Cell: a = 4.538 Å, b = 4.758 Å, c = 4.762 Å, α = 61.75 °, β = 89.45 °, γ = 89.33 °
V ×1 at 0.7720 0.3246 0.3051; neighbours 1 O at 1.62 Å, 5 F at 1.91–2.05 Å
V ×1 at 0.2528 0.6641 0.6717; neighbours 5 F at 1.89–1.97 Å, 1 O at 2.02 Å
O ×1 at 0.9895 0.3516 0.0213; neighbours 2 V at 1.62–2.02 Å
F ×1 at 0.4990 0.6492 0.0009; neighbours 2 V at 1.91–1.97 Å
F ×1 at 0.4968 0.0069 0.3471; neighbours 2 V at 1.91–1.97 Å
F ×1 at 0.5018 0.3623 0.6326; neighbours 2 V at 1.89–2.05 Å
F ×1 at 0.9965 0.6425 0.3641; neighbours 2 V at 1.92–1.96 Å
F ×1 at 0.9916 0.9938 0.6572; neighbours 2 V at 1.93 Å
Volume 90.6 Å³ per formula unit, formation energy -552 kcal/mol

---

V2OF4
Space group C2/c (No. 15), 28 atoms in the conventional cell
Cell: a = 12.574 Å, b = 4.785 Å, c = 5.522 Å, β = 104.10 °
V ×8 at 0.6360 0.7444 0.2816; neighbours 1 O at 1.76 Å, 5 F at 1.93–2.14 Å
O ×4 at 0.5000 0.6327 0.2500; neighbours 2 V at 1.76 Å
F ×8 at 0.6130 0.9168 0.9528; neighbours 2 V at 1.93–1.95 Å
F ×8 at 0.7026 0.4191 0.1306; neighbours 3 V at 2.04–2.14 Å
Volume 80.6 Å³ per formula unit, formation energy -474 kcal/mol

---

VO2F3
Space group P1 (No. 1), 24 atoms in the conventional cell
Cell: a = 4.842 Å, b = 7.180 Å, c = 9.950 Å, α = 90.06 °, β = 90.03 °, γ = 109.28 °
V ×1 at 0.0351 0.0143 0.9588; neighbours 4 O at 1.58–2.42 Å, 2 F at 1.96 Å
V ×1 at 0.0323 0.5141 0.5413; neighbours 4 O at 1.58–2.43 Å, 2 F at 1.96 Å
V ×1 at 0.4939 0.5033 0.0049; neighbours 6 F at 1.72–1.90 Å
V ×1 at 0.4910 0.0030 0.4950; neighbours 6 F at 1.72–1.90 Å
O ×1 at 0.3326 0.4645 0.5742; neighbours 1 V at 1.64 Å
O ×1 at 0.6626 0.0402 0.0902; neighbours 1 V at 2.28 Å
O ×1 at 0.6584 0.5387 0.4100; neighbours 1 V at 2.29 Å
O ×1 at 0.3351 0.9641 0.9263; neighbours 1 V at 1.64 Å
O ×1 at 0.0819 0.3744 0.3241; neighbours 1 V at 2.43 Å
O ×1 at 0.9612 0.1067 0.8247; neighbours 1 V at 1.58 Å
O ×1 at 0.9585 0.6072 0.6752; neighbours 1 V at 1.58 Å
O ×1 at 0.0863 0.8757 0.1755; neighbours 1 V at 2.42 Å
F ×1 at 0.2196 0.2582 0.0600; neighbours 2 V at 1.90–1.96 Å
F ×1 at 0.7586 0.2410 0.5497; neighbours 2 V at 1.85–1.97 Å
F ×1 at 0.7608 0.7413 0.9504; neighbours 2 V at 1.85–1.97 Å
F ×1 at 0.2163 0.7576 0.4400; neighbours 2 V at 1.90–1.96 Å
F ×1 at 0.2103 0.0354 0.5870; neighbours 1 V at 1.72 Å
F ×1 at 0.7448 0.4476 0.1118; neighbours 1 V at 1.76 Å
F ×1 at 0.7407 0.9457 0.3884; neighbours 1 V at 1.76 Å
F ×1 at 0.2139 0.5355 0.9121; neighbours 1 V at 1.72 Å
F ×1 at 0.4027 0.1288 0.3593; neighbours 1 V at 1.75 Å
F ×1 at 0.6013 0.3868 0.8741; neighbours 1 V at 1.72 Å
F ×1 at 0.5984 0.8877 0.6264; neighbours 1 V at 1.72 Å
F ×1 at 0.4038 0.6284 0.1406; neighbours 1 V at 1.75 Å
Volume 81.6 Å³ per formula unit, formation energy -223 kcal/mol

---

VO2F
Space group P1 (No. 1), 24 atoms in the conventional cell
Cell: a = 5.112 Å, b = 5.266 Å, c = 11.529 Å, α = 101.83 °, β = 102.21 °, γ = 90.04 °
V ×1 at 0.1826 0.1475 0.3114; neighbours 4 O at 1.62–2.17 Å, 2 F at 1.93 Å
V ×1 at 0.2944 0.3529 0.6458; neighbours 4 O at 1.63–2.19 Å, 2 F at 1.92 Å
V ×1 at 0.4665 0.4415 0.9862; neighbours 4 O at 1.62–2.20 Å, 2 F at 1.92 Å
V ×1 at 0.6997 0.6397 0.3201; neighbours 4 O at 1.62–2.21 Å, 2 F at 1.92 Å
V ×1 at 0.9751 0.9485 0.9797; neighbours 4 O at 1.63–2.16 Å, 2 F at 1.92–1.94 Å
V ×1 at 0.7845 0.8667 0.6535; neighbours 4 O at 1.62–2.17 Å, 2 F at 1.92 Å
O ×1 at 0.0030 0.8997 0.8386; neighbours 2 V at 1.63–2.16 Å
O ×1 at 0.0375 0.5354 0.6444; neighbours 2 V at 1.63–2.17 Å
O ×1 at 0.3384 0.3886 0.8418; neighbours 2 V at 1.62–2.19 Å
O ×1 at 0.3255 0.2805 0.5055; neighbours 2 V at 1.63–2.17 Å
O ×1 at 0.3193 0.2187 0.0330; neighbours 2 V at 1.63–2.16 Å
O ×1 at 0.4365 0.9636 0.3072; neighbours 2 V at 1.62–2.18 Å
O ×1 at 0.7170 0.7656 0.9775; neighbours 2 V at 1.63–2.16 Å
O ×1 at 0.6332 0.1296 0.6996; neighbours 2 V at 1.63–2.15 Å
O ×1 at 0.6597 0.7876 0.5086; neighbours 2 V at 1.62–2.21 Å
O ×1 at 0.6820 0.5824 0.1751; neighbours 2 V at 1.62–2.20 Å
O ×1 at 0.8911 0.4166 0.3661; neighbours 2 V at 1.63–2.16 Å
O ×1 at 0.0136 0.0952 0.1713; neighbours 2 V at 1.63–2.15 Å
F ×1 at 0.1115 0.0299 0.6416; neighbours 2 V at 1.92 Å
F ×1 at 0.5633 0.6310 0.7027; neighbours 2 V at 1.92 Å
F ×1 at 0.7945 0.2706 0.9752; neighbours 2 V at 1.92–1.94 Å
F ×1 at 0.2421 0.7197 0.0356; neighbours 2 V at 1.92 Å
F ×1 at 0.3600 0.4706 0.3109; neighbours 2 V at 1.92 Å
F ×1 at 0.9690 0.9179 0.3687; neighbours 2 V at 1.92 Å
Volume 49.4 Å³ per formula unit, formation energy -227 kcal/mol


# Relaxed crystal structures (±3 kJ/mol per atom)

### VOF
Space group P2_1/c (No. 14), 24 atoms in the conventional cell
Cell: a = 4.586 Å, b = 6.070 Å, c = 9.299 Å, β = 90.49 °
V ×2 at 0.5000 0.0000 0.0000
V ×2 at 0.5000 0.0000 0.5000
V ×4 at 0.9722 0.7491 0.2640
O ×4 at 0.3101 0.2441 0.0885
O ×4 at 0.1934 0.9992 0.3426
F ×4 at 0.2853 0.7538 0.1012
F ×4 at 0.2105 0.4998 0.3470
Volume 32.4 Å³ per formula unit, formation energy -805 kJ/mol

---

### V3O4F2
Space group P-1 (No. 2), 18 atoms in the conventional cell
Cell: a = 4.564 Å, b = 5.496 Å, c = 7.544 Å, α = 94.09 °, β = 90.04 °, γ = 90.17 °
V ×1 at 0.5000 0.0000 0.5000
V ×1 at 0.0000 0.5000 0.5000
V ×2 at 0.5526 0.3251 0.8444
V ×2 at 0.9714 0.8232 0.8316
O ×2 at 0.1901 0.2009 0.3976
O ×2 at 0.3099 0.7000 0.3909
O ×2 at 0.2111 0.8734 0.0604
O ×2 at 0.2982 0.3808 0.0599
F ×2 at 0.2089 0.5255 0.7373
F ×2 at 0.2979 0.0361 0.7402
Volume 94.4 Å³ per formula unit, formation energy -2353 kJ/mol

---

### V6O11F
Space group Amm2 (No. 38), 36 atoms in the conventional cell
Cell: a = 2.965 Å, b = 18.763 Å, c = 6.439 Å
V ×4 at 0.5000 0.3340 0.3078
V ×4 at 0.0000 0.1681 0.3143
V ×2 at 0.5000 0.0000 0.3186
V ×2 at 0.0000 0.0000 0.8507
O ×4 at 0.0000 0.2646 0.3398
O ×4 at 0.5000 0.3327 0.0382
O ×4 at 0.5000 0.3353 0.6341
O ×4 at 0.0000 0.0660 0.3516
O ×4 at 0.0000 0.1013 0.8350
O ×2 at 0.5000 0.0000 0.0479
F ×2 at 0.5000 0.5000 0.1410
Volume 179.1 Å³ per formula unit, formation energy -4404 kJ/mol

---

### V4O3F9
Space group P1 (No. 1), 16 atoms in the conventional cell
Cell: a = 5.124 Å, b = 5.294 Å, c = 8.773 Å, α = 105.66 °, β = 90.25 °, γ = 118.76 °
V ×1 at 0.5034 0.2557 0.3728
V ×1 at 0.2490 0.7726 0.6162
V ×1 at 0.0177 0.2663 0.8653
V ×1 at 0.7545 0.7372 0.1307
O ×1 at 0.7213 0.5328 0.2470
O ×1 at 0.2867 0.9853 0.5059
O ×1 at 0.1853 0.4642 0.7483
F ×1 at 0.6631 0.9608 0.7055
F ×1 at 0.6956 0.0273 0.2990
F ×1 at 0.1893 0.0066 0.1942
F ×1 at 0.1799 0.9927 0.8081
F ×1 at 0.3087 0.4826 0.4520
F ×1 at 0.3262 0.5203 0.0521
F ×1 at 0.7943 0.0071 0.0046
F ×1 at 0.8080 0.4871 0.9446
F ×1 at 0.8170 0.5013 0.5538
Volume 198.3 Å³ per formula unit, formation energy -4528 kJ/mol